Crystal structures (computed, ±0.05 eV/atom)

Cu7H9N4S4
Space group P2_1 (No. 4), 48 atoms in the conventional cell
Cell: a = 6.825 Å, b = 7.951 Å, c = 10.016 Å, β = 100.20 °
Cu ×2; neighbours 3 S at 2.25–2.33 Å
Cu ×2; neighbours 3 S at 2.27–2.37 Å
Cu ×2; neighbours 3 S at 2.28–2.40 Å
Cu ×2; neighbours 3 S at 2.24–2.92 Å
Cu ×2; neighbours 2 S at 2.16 Å
Cu ×2; neighbours 3 S at 2.28–2.70 Å
Cu ×2; neighbours 2 S at 2.22–2.25 Å
H ×2; neighbours 1 N at 1.02 Å
H ×2; neighbours 1 N at 1.06 Å
H ×2; neighbours 1 N at 1.02 Å
H ×2; neighbours 1 N at 1.02 Å
H ×2; neighbours 1 N at 1.03 Å
H ×2; neighbours 1 N at 1.02 Å
H ×2; neighbours 1 N at 1.02 Å
H ×2; neighbours 1 N at 1.02 Å
H ×2; neighbours 1 N at 1.05 Å
S ×2; neighbours 5 Cu at 2.16–2.92 Å
S ×2; neighbours 5 Cu at 2.25–2.40 Å
S ×2; neighbours 4 Cu at 2.22–2.29 Å
S ×2; neighbours 5 Cu at 2.17–2.70 Å
N ×2; neighbours 3 H at 1.03–1.06 Å, 1 N at 1.44 Å
N ×2; neighbours 2 H at 1.02 Å, 1 N at 1.45 Å
N ×2; neighbours 2 H at 1.02 Å, 1 N at 1.44 Å
N ×2; neighbours 2 H at 1.02 Å, 1 N at 1.45 Å
Volume 267.5 Å³ per formula unit, formation energy -0.179 eV/atom

C3S3O2
Space group P2_1/c (No. 14), 32 atoms in the conventional cell
Cell: a = 6.239 Å, b = 5.643 Å, c = 16.362 Å, β = 107.59 °
C ×4; neighbours 1 O at 1.20 Å, 1 C at 1.55 Å, 1 S at 1.77 Å
C ×4; neighbours 3 S at 1.63–1.74 Å
C ×4; neighbours 1 O at 1.20 Å, 1 C at 1.55 Å, 1 S at 1.76 Å
S ×4; neighbours 2 C at 1.74–1.77 Å
S ×4; neighbours 2 C at 1.74–1.76 Å
S ×4; neighbours 1 C at 1.63 Å
O ×4; neighbours 1 C at 1.20 Å
O ×4; neighbours 1 C at 1.20 Å
Volume 137.3 Å³ per formula unit, formation energy -0.202 eV/atom

Rb2Zn5As4
Space group Cmcm (No. 63), 44 atoms in the conventional cell
Cell: a = 11.625 Å, b = 7.069 Å, c = 11.721 Å
Rb ×8; neighbours 8 As at 3.41–3.82 Å, 10 Zn at 3.44–4.09 Å, 3 Rb at 3.61–5.05 Å
Zn ×8; neighbours 4 As at 2.49–2.64 Å, 2 Zn at 3.03 Å, 4 Rb at 3.44–4.09 Å
Zn ×8; neighbours 4 As at 2.48–2.66 Å, 3 Zn at 3.01–3.03 Å, 4 Rb at 3.69–3.74 Å
Zn ×4; neighbours 4 As at 2.55–2.60 Å, 2 Zn at 3.01 Å, 4 Rb at 3.87 Å
As ×8; neighbours 5 Zn at 2.49–2.64 Å, 4 Rb at 3.47–3.75 Å
As ×8; neighbours 5 Zn at 2.48–2.66 Å, 4 Rb at 3.41–3.82 Å
Volume 240.8 Å³ per formula unit, formation energy -0.450 eV/atom

PmAu2Ge
Space group Fm-3m (No. 225), 16 atoms in the conventional cell
Cell: a = 6.879 Å
Pm ×4; neighbours 8 Au at 2.98 Å, 6 Ge at 3.44 Å, 12 Pm at 4.86 Å
Ge ×4; neighbours 8 Au at 2.98 Å, 6 Pm at 3.44 Å
Au ×8; neighbours 4 Ge at 2.98 Å, 4 Pm at 2.98 Å
Volume 81.4 Å³ per formula unit, formation energy -0.494 eV/atom